Crystal structures (computed, ±0.03 eV/atom)

### Na2NiCPO7
Space group Pc (No. 7), 48 atoms in the conventional cell
Cell: a = 10.008 Å, b = 6.403 Å, c = 9.989 Å, β = 118.90 °
Na ×2 at 0.2593 0.7319 0.2594; neighbours 7 O at 2.29–2.60 Å
Na ×2 at 0.2610 0.2726 0.2415; neighbours 7 O at 2.29–2.94 Å
Na ×2 at 0.7323 0.2296 0.2381; neighbours 7 O at 2.24–2.61 Å
Na ×2 at 0.9091 0.0253 0.0542; neighbours 6 O at 2.33–2.73 Å
Ni ×2 at 0.3501 0.9882 0.0616; neighbours 6 O at 1.84–2.14 Å
Ni ×2 at 0.6593 0.4932 0.4397; neighbours 6 O at 1.88–2.03 Å
P ×2 at 0.4282 0.4995 0.0699; neighbours 4 O at 1.51–1.55 Å
P ×2 at 0.5778 0.0004 0.4370; neighbours 4 O at 1.52–1.57 Å
C ×2 at 0.9224 0.5075 0.1098; neighbours 3 O at 1.23–1.31 Å
C ×2 at 0.0788 0.0154 0.3923; neighbours 3 O at 1.24–1.32 Å
O ×2 at 0.1536 0.9959 0.0428; neighbours 1 C at 1.32 Å, 1 Ni at 1.88 Å, 3 Na at 2.48–2.54 Å
O ×2 at 0.3316 0.2998 0.0459; neighbours 1 P at 1.55 Å, 1 Ni at 2.00 Å, 2 Na at 2.38–2.60 Å
O ×2 at 0.3238 0.6836 0.0592; neighbours 1 P at 1.54 Å, 1 Ni at 1.97 Å, 2 Na at 2.40–2.94 Å
O ×2 at 0.4272 0.9925 0.2878; neighbours 1 P at 1.52 Å, 1 Ni at 2.00 Å, 2 Na at 2.29–2.33 Å
O ×2 at 0.4627 0.4846 0.4344; neighbours 1 P at 1.55 Å, 1 Ni at 1.94 Å, 2 Na at 2.42–2.50 Å
O ×2 at 0.5379 0.9748 0.0699; neighbours 1 P at 1.57 Å, 1 Ni at 1.84 Å, 1 Na at 2.47 Å
O ×2 at 0.5752 0.4950 0.2203; neighbours 1 P at 1.51 Å, 1 Ni at 1.93 Å, 1 Na at 2.26 Å
O ×2 at 0.6807 0.1781 0.4399; neighbours 1 P at 1.53 Å, 1 Ni at 2.03 Å, 2 Na at 2.33–2.39 Å
O ×2 at 0.6766 0.8052 0.4731; neighbours 1 P at 1.52 Å, 1 Ni at 2.02 Å, 2 Na at 2.33–2.44 Å
O ×2 at 0.8198 0.5168 0.1528; neighbours 1 C at 1.29 Å, 1 Ni at 1.95 Å, 1 Na at 2.36 Å
O ×2 at 0.8563 0.4993 0.4603; neighbours 1 C at 1.31 Å, 1 Ni at 1.88 Å, 1 Na at 2.61 Å
O ×2 at 0.9376 0.0233 0.3215; neighbours 1 C at 1.24 Å, 3 Na at 2.24–2.54 Å
O ×2 at 0.0620 0.5017 0.1933; neighbours 1 C at 1.23 Å, 2 Na at 2.29–2.33 Å
O ×2 at 0.1665 0.0159 0.3321; neighbours 1 C at 1.28 Å, 1 Ni at 2.14 Å, 3 Na at 2.29–2.73 Å
Volume 140.1 Å³ per formula unit, formation energy -1.929 eV/atom

### Na2NiCPO7
Space group P1 (No. 1), 48 atoms in the conventional cell
Cell: a = 6.597 Å, b = 8.652 Å, c = 9.991 Å, α = 91.99 °, β = 90.08 °, γ = 90.49 °
Na ×1 at 0.9864 0.2541 0.8670; neighbours 7 O at 2.29–2.58 Å
Na ×1 at 0.5208 0.2499 0.8856; neighbours 7 O at 2.29–2.96 Å
Na ×1 at 0.5418 0.2748 0.3708; neighbours 7 O at 2.19–2.70 Å
Na ×1 at 0.4940 0.7342 0.6268; neighbours 7 O at 2.26–2.78 Å
Na ×1 at 0.0216 0.7387 0.6372; neighbours 7 O at 2.28–2.61 Å
Na ×1 at 0.4851 0.7501 0.1202; neighbours 7 O at 2.31–2.78 Å
Na ×1 at 0.0147 0.7440 0.1140; neighbours 7 O at 2.31–2.96 Å
Na ×1 at 0.2619 0.9262 0.3918; neighbours 7 O at 2.30–2.80 Å
Ni ×1 at 0.2533 0.3466 0.6060; neighbours 6 O at 1.86–2.10 Å
Ni ×1 at 0.2424 0.3490 0.1087; neighbours 6 O at 1.89–2.10 Å
Ni ×1 at 0.7443 0.6520 0.8931; neighbours 6 O at 1.89–2.08 Å
Ni ×1 at 0.7686 0.6502 0.3938; neighbours 6 O at 1.88–2.16 Å
P ×1 at 0.7541 0.4163 0.6443; neighbours 4 O at 1.52–1.57 Å
P ×1 at 0.7520 0.4216 0.1395; neighbours 4 O at 1.52–1.56 Å
P ×1 at 0.2530 0.5776 0.8577; neighbours 4 O at 1.52–1.57 Å
P ×1 at 0.2545 0.5803 0.3594; neighbours 4 O at 1.52–1.56 Å
C ×1 at 0.2600 0.0795 0.6364; neighbours 3 O at 1.24–1.30 Å
C ×1 at 0.2409 0.0850 0.1451; neighbours 3 O at 1.24–1.30 Å
C ×1 at 0.7516 0.9189 0.8602; neighbours 3 O at 1.22–1.31 Å
C ×1 at 0.7131 0.9086 0.3596; neighbours 3 O at 1.21–1.31 Å
O ×1 at 0.7518 0.0584 0.8455; neighbours 1 C at 1.22 Å, 2 Na at 2.29 Å
O ×1 at 0.6354 0.0331 0.3424; neighbours 1 C at 1.21 Å, 2 Na at 2.19–2.68 Å
O ×1 at 0.2499 0.1509 0.5238; neighbours 1 C at 1.30 Å, 1 Ni at 1.86 Å, 2 Na at 2.31–2.70 Å
O ×1 at 0.2457 0.1474 0.0285; neighbours 1 C at 1.30 Å, 1 Ni at 1.89 Å, 2 Na at 2.49–2.55 Å
O ×1 at 0.2645 0.1772 0.7366; neighbours 1 C at 1.29 Å, 1 Ni at 2.00 Å, 2 Na at 2.32–2.34 Å
O ×1 at 0.2369 0.1904 0.2396; neighbours 1 C at 1.29 Å, 1 Ni at 1.93 Å, 2 Na at 2.49–2.80 Å
O ×1 at 0.9474 0.3242 0.6287; neighbours 1 P at 1.52 Å, 1 Ni at 2.04 Å, 1 Na at 2.49 Å
O ×1 at 0.5690 0.3217 0.5999; neighbours 1 P at 1.52 Å, 1 Ni at 2.10 Å, 2 Na at 2.32–2.96 Å
O ×1 at 0.9343 0.3304 0.0901; neighbours 1 P at 1.52 Å, 1 Ni at 2.05 Å, 1 Na at 2.33 Å
O ×1 at 0.5591 0.3267 0.1139; neighbours 1 P at 1.53 Å, 1 Ni at 2.10 Å, 2 Na at 2.37–2.62 Å
O ×1 at 0.2568 0.4229 0.9284; neighbours 1 P at 1.54 Å, 1 Ni at 1.93 Å, 2 Na at 2.34–2.36 Å
O ×1 at 0.2604 0.4289 0.4311; neighbours 1 P at 1.52 Å, 1 Ni at 1.91 Å, 1 Na at 2.36 Å
O ×1 at 0.7288 0.4593 0.7977; neighbours 1 P at 1.57 Å, 1 Ni at 1.89 Å, 2 Na at 2.45–2.58 Å
O ×1 at 0.7668 0.4628 0.2921; neighbours 1 P at 1.56 Å, 1 Ni at 1.88 Å, 1 Na at 2.35 Å
O ×1 at 0.2634 0.5403 0.7030; neighbours 1 P at 1.57 Å, 1 Ni at 1.91 Å, 2 Na at 2.40–2.46 Å
O ×1 at 0.2427 0.5457 0.2051; neighbours 1 P at 1.56 Å, 1 Ni at 1.93 Å, 2 Na at 2.49–2.54 Å
O ×1 at 0.7638 0.5707 0.5708; neighbours 1 P at 1.55 Å, 1 Ni at 1.92 Å, 2 Na at 2.31–2.34 Å
O ×1 at 0.7419 0.5781 0.0692; neighbours 1 P at 1.55 Å, 1 Ni at 1.89 Å, 2 Na at 2.31–2.33 Å
O ×1 at 0.4338 0.6803 0.8963; neighbours 1 P at 1.52 Å, 1 Ni at 2.07 Å, 2 Na at 2.32–2.78 Å
O ×1 at 0.0597 0.6672 0.8879; neighbours 1 P at 1.52 Å, 1 Ni at 2.08 Å, 2 Na at 2.35–2.61 Å
O ×1 at 0.4434 0.6812 0.3890; neighbours 1 P at 1.54 Å, 1 Ni at 2.16 Å, 3 Na at 2.43–2.78 Å
O ×1 at 0.0760 0.6844 0.4010; neighbours 1 P at 1.54 Å, 1 Ni at 2.05 Å, 3 Na at 2.42–2.96 Å
O ×1 at 0.7496 0.8129 0.7639; neighbours 1 C at 1.31 Å, 1 Ni at 1.93 Å, 2 Na at 2.26–2.28 Å
O ×1 at 0.7571 0.8065 0.2641; neighbours 1 C at 1.31 Å, 1 Ni at 1.91 Å, 2 Na at 2.32 Å
O ×1 at 0.7535 0.8516 0.9754; neighbours 1 C at 1.31 Å, 1 Ni at 1.89 Å, 2 Na at 2.42–2.46 Å
O ×1 at 0.7513 0.8494 0.4760; neighbours 1 C at 1.31 Å, 1 Ni at 1.89 Å, 2 Na at 2.50–2.61 Å
O ×1 at 0.2630 0.9364 0.6390; neighbours 1 C at 1.24 Å, 3 Na at 2.33–2.47 Å
O ×1 at 0.2401 0.9436 0.1628; neighbours 1 C at 1.24 Å, 3 Na at 2.30–2.37 Å
Volume 142.5 Å³ per formula unit, formation energy -1.938 eV/atom